## Polymorphs of Ca4N4Se (calculated, ±7 meV/atom)

A) Pnma, 154.9 Å³ per formula unit, energy above the lowest 0 meV/atom; a = 12.917 Å, b = 3.585 Å, c = 13.376 Å
   Ca: 4 to 6 N at 2.21–2.63 Å, 0 to 3 Se at 2.94–3.21 Å
   Se: 7 Ca at 2.94–3.21 Å
   N: 1 N at 1.32–1.35 Å, 5 Ca at 2.21–2.63 Å
B) P-1, 153.9 Å³ per formula unit, energy above the lowest 304 meV/atom; a = 6.263 Å, b = 6.292 Å, c = 8.731 Å, α = 70.2 °, β = 82.3 °, γ = 72.0 °
   Ca: 4 to 5 N at 2.24–2.78 Å
   Se: 3 N at 1.75–1.81 Å
   N: 0 to 1 Se at 1.75–1.81 Å, 4 to 5 Ca at 2.24–2.78 Å

## Polymorphs of Ca4RuN4

A) P-1, 136.7 Å³ per formula unit, relative energy 0 meV/atom
   Ca: 4 to 6 N at 2.33–2.88 Å
   Ru: 4 N at 1.81–2.10 Å
   N: 1 Ru at 1.81–2.10 Å, 5 Ca at 2.33–2.88 Å

B) Pnma, 150.4 Å³ per formula unit, relative energy 388 meV/atom
   Ca: 2 to 9 N at 2.31–2.74 Å
   Ru: 1 N at 1.87 Å
   N: 1 N at 1.33–1.38 Å, 5 to 6 Ca at 2.31–2.74 Å, 0 to 1 Ru at 1.87 Å

## Polymorphs of Ca4Ta2O9

A) P-3c1, 200.4 Å³ per formula unit, energy above the lowest 16 meV/atom; a = 5.611 Å, c = 14.700 Å
   Ca: 6 O at 2.25–2.45 Å
   Ta: 6 O at 1.91–2.11 Å
   O: 1 to 2 Ta at 1.91–2.11 Å, 2 to 3 Ca at 2.25–2.45 Å
B) P6_3/m, 206.6 Å³ per formula unit, energy above the lowest 35 meV/atom; a = 5.643 Å, c = 14.979 Å
   Ca: 6 to 9 O at 2.28–2.90 Å
   Ta: 6 O at 1.88–2.16 Å
   O: 1 to 2 Ta at 1.88–2.16 Å, 3 Ca at 2.28–2.90 Å
C) Pbcn, 201.7 Å³ per formula unit, energy above the lowest 59 meV/atom; a = 9.760 Å, b = 5.634 Å, c = 14.670 Å
   Ca: 6 O at 2.22–2.54 Å
   Ta: 6 O at 1.86–2.18 Å
   O: 1 to 2 Ta at 1.86–2.18 Å, 2 to 4 Ca at 2.22–2.54 Å
D) P2_1/c, 189.7 Å³ per formula unit, energy above the lowest 0 meV/atom; a = 9.780 Å, b = 5.508 Å, c = 16.995 Å, β = 124.0 °
   Ca: 6 to 8 O at 2.25–3.13 Å
   Ta: 6 O at 1.90–2.13 Å
   O: 1 to 2 Ta at 1.90–2.13 Å, 2 to 4 Ca at 2.25–3.13 Å

## Polymorphs of Ca5HP3O13 (±3 kcal/mol)

a) P6_3, 261.4 Å³ per formula unit, relative energy 0.5 kcal/mol
   Ca: 7 to 9 O at 2.33–2.84 Å
   P: 4 O at 1.53 Å
   H: 1 O at 0.97 Å
   O: 0 to 1 P at 1.53 Å, 3 Ca at 2.33–2.84 Å, 0 to 1 H at 0.97 Å

b) P2_1/c, 261.0 Å³ per formula unit, relative energy 0.0 kcal/mol
   Ca: 7 to 9 O at 2.33–3.06 Å
   P: 4 O at 1.53 Å
   H: 1 O at 0.97 Å
   O: 0 to 1 P at 1.53 Å, 3 Ca at 2.33–3.06 Å, 0 to 1 H at 0.97 Å

## Polymorphs of Ca5Si6O22 (±5 kcal/mol)

A) Cc, 448.8 Å³ per formula unit, energy above the lowest 0.0 kcal/mol; a = 11.089 Å, b = 7.280 Å, c = 22.521 Å, β = 99.1 °
   Ca: 7 to 8 O at 2.22–3.09 Å
   Si: 4 O at 1.58–1.67 Å
   O: 0 to 2 Si at 1.58–1.67 Å, 0 to 3 Ca at 2.22–3.09 Å, 0 to 1 O at 1.20–1.50 Å
B) P1, 461.0 Å³ per formula unit, energy above the lowest 17.1 kcal/mol; a = 6.674 Å, b = 6.687 Å, c = 11.476 Å, α = 79.5 °, β = 89.7 °, γ = 66.6 °
   Ca: 7 to 8 O at 2.23–3.07 Å
   Si: 4 O at 1.58–1.66 Å
   O: 0 to 2 Si at 1.58–1.66 Å, 0 to 3 Ca at 2.23–3.07 Å, 0 to 2 O at 1.30–1.37 Å

## Polymorphs of Ca5W5Si6O17

1) P1, 483.3 Å³ per formula unit, relative energy 38.9 kcal/mol; a = 6.668 Å, b = 6.817 Å, c = 12.372 Å, α = 77.0 °, β = 89.9 °, γ = 62.7 °
   Ca: 3 to 8 O at 2.23–3.08 Å
   Si: 2 to 4 O at 1.59–1.81 Å, 0 to 2 W at 2.43–2.49 Å
   W: 1 to 3 O at 1.95–2.80 Å, 0 to 1 Si at 2.43–2.49 Å, 3 to 4 W at 2.32–2.81 Å
   O: 0 to 2 Si at 1.59–1.81 Å, 0 to 3 W at 1.95–2.80 Å, 0 to 3 Ca at 2.23–3.08 Å

2) Cc, 491.8 Å³ per formula unit, relative energy 0.0 kcal/mol; a = 10.682 Å, b = 6.860 Å, c = 26.884 Å, β = 93.2 °
   Ca: 4 to 8 O at 2.19–3.06 Å
   Si: 3 to 4 O at 1.57–1.73 Å, 0 to 1 W at 2.45 Å
   W: 1 O at 2.02–2.29 Å, 3 to 4 W at 2.46–2.85 Å, 0 to 1 Si at 2.45 Å
   O: 1 to 2 Si at 1.57–1.73 Å, 0 to 3 Ca at 2.19–3.06 Å, 0 to 1 W at 2.02–2.29 Å